Crystal structures (computed, machine-learned potential, ±0.05 eV per atom)

### NaNiPO4
Space group Pnma (No. 62), 28 atoms in the conventional cell
Cell: a = 10.089 Å, b = 6.068 Å, c = 4.900 Å
Na ×4 at 0.0000 0.5000 0.5000
Ni ×4 at 0.2797 0.7500 0.4932
P ×4 at 0.1074 0.7500 0.9389
O ×4 at 0.0373 0.2500 0.1587
O ×4 at 0.1148 0.7500 0.2488
O ×8 at 0.1785 0.5508 0.8025
Volume 75.0 Å³ per formula unit, formation energy -15.57 eV per formula unit

### Hg4HPNO7
Space group P2_1/c (No. 14), 56 atoms in the conventional cell
Cell: a = 6.029 Å, b = 8.468 Å, c = 18.592 Å, β = 104.53 °
Hg ×4 at 0.7973 0.0819 0.7295
Hg ×4 at 0.7251 0.6139 0.5276
Hg ×4 at 0.2208 0.0300 0.7627
Hg ×4 at 0.0080 0.1167 0.5422
P ×4 at 0.6311 0.8124 0.8576
H ×4 at 0.8944 0.5514 0.6008
N ×4 at 0.6203 0.2866 0.8820
O ×4 at 0.4725 0.3086 0.5745
O ×4 at 0.5685 0.9663 0.8135
O ×4 at 0.5424 0.6664 0.8095
O ×4 at 0.5848 0.8094 0.6507
O ×4 at 0.3311 0.7288 0.5530
O ×4 at 0.8954 0.8026 0.8818
O ×4 at 0.2216 0.8201 0.6476
Volume 229.7 Å³ per formula unit, formation energy -11.83 eV per formula unit

### SrAu2Bi
Space group Amm2 (No. 38), 8 atoms in the conventional cell
Cell: a = 4.411 Å, b = 4.289 Å, c = 10.829 Å
Sr ×2 at 0.5000 0.0000 0.0180
Bi ×2 at 0.0000 0.0000 0.7294
Au ×2 at 0.5000 0.5000 0.7990
Au ×2 at 0.0000 0.5000 0.9555
Volume 102.4 Å³ per formula unit, formation energy -1.57 eV per formula unit